# Relaxed crystal structures (calculated, ±0.03 eV per atom)

SiSe2
Space group P2_1/c (No. 14), 24 atoms in the conventional cell
Cell: a = 6.245 Å, b = 16.940 Å, c = 6.136 Å, β = 100.68 °
Si ×4 at 0.6234 0.0647 0.1243; neighbours 4 Se at 2.27 Å
Si ×4 at 0.8660 0.1954 0.3655; neighbours 4 Se at 2.27 Å
Se ×4 at 0.5014 0.1809 0.2439; neighbours 2 Si at 2.27 Å
Se ×4 at 0.9943 0.3087 0.2383; neighbours 2 Si at 2.27 Å
Se ×4 at 0.9878 0.0786 0.2502; neighbours 2 Si at 2.28 Å
Se ×4 at 0.5102 0.4514 0.2528; neighbours 2 Si at 2.27 Å
Volume 79.7 Å³ per formula unit, formation energy -1.57 eV per formula unit

Ta11Si2Se8
Space group Pnnm (No. 58), 42 atoms in the conventional cell
Cell: a = 11.805 Å, b = 19.427 Å, c = 3.451 Å
Ta ×4 at 0.5662 0.6128 0.0000; neighbours 2 Si at 2.56 Å, 3 Se at 2.62–2.69 Å, 2 Ta at 2.90 Å
Ta ×4 at 0.3204 0.5475 0.0000; neighbours 3 Se at 2.52–2.69 Å, 2 Si at 2.55 Å, 2 Ta at 2.89 Å
Ta ×4 at 0.0491 0.7583 0.0000; neighbours 4 Se at 2.62–2.68 Å, 1 Si at 2.76 Å
Ta ×2 at 0.0000 0.0000 0.0000; neighbours 2 Si at 2.72 Å, 2 Se at 2.76 Å, 8 Ta at 2.89 Å
Ta ×4 at 0.3393 0.7137 0.0000; neighbours 2 Si at 2.53 Å, 3 Se at 2.61–2.67 Å
Ta ×4 at 0.3228 0.1448 0.0000; neighbours 4 Se at 2.60–2.81 Å, 1 Si at 2.74 Å
Si ×4 at 0.0919 0.1283 0.0000; neighbours 9 Ta at 2.53–2.76 Å
Se ×4 at 0.7159 0.7127 0.0000; neighbours 6 Ta at 2.62–2.81 Å
Se ×4 at 0.1070 0.5540 0.0000; neighbours 3 Ta at 2.52–2.60 Å
Se ×4 at 0.2143 0.9434 0.0000; neighbours 5 Ta at 2.69–2.76 Å
Se ×4 at 0.4588 0.8270 0.0000; neighbours 4 Ta at 2.61–2.64 Å
Volume 395.7 Å³ per formula unit, formation energy -16.98 eV per formula unit


# Relaxed crystal structures (±0.04 eV per atom)

ThSiSe
Space group I4/mmm (No. 139), 12 atoms in the conventional cell
Cell: a = 3.972 Å, c = 17.518 Å
Th ×4; neighbours 5 Se at 2.99–3.13 Å, 4 Si at 3.04 Å
Si ×4; neighbours 4 Th at 3.04 Å
Se ×4; neighbours 5 Th at 2.99–3.13 Å
Volume 69.1 Å³ per formula unit, formation energy -4.13 eV per formula unit
Same arrangement of atoms: USiSe

ZrSiSe
Space group P4/nmm (No. 129), 6 atoms in the conventional cell
Cell: a = 3.619 Å, c = 8.302 Å
Zr ×2; neighbours 5 Se at 2.75–3.02 Å, 4 Si at 2.81 Å
Si ×2; neighbours 4 Si at 2.56 Å, 4 Zr at 2.81 Å
Se ×2; neighbours 5 Zr at 2.75–3.02 Å
Volume 54.4 Å³ per formula unit, formation energy -3.65 eV per formula unit
Same arrangement of atoms: NpAsSe, HfGeSe, HfGeS

Zr2SiSe2
Space group R-3m (No. 166), 15 atoms in the conventional cell
Cell: a = 3.731 Å, c = 27.852 Å
Zr ×6; neighbours 3 Se at 2.67 Å, 3 Si at 2.70 Å
Si ×3; neighbours 6 Zr at 2.70 Å
Se ×6; neighbours 3 Zr at 2.67 Å
Volume 111.9 Å³ per formula unit, formation energy -5.79 eV per formula unit
Same arrangement of atoms: La2TeI2